Polymorphs of MgO (computed, ±7 meV/atom)

A) Ibam, 22.7 Å³ per formula unit, energy above the lowest 112 meV/atom; a = 6.112 Å, b = 14.346 Å, c = 4.143 Å
   Mg: 5 O at 1.99–2.07 Å
   O: 5 Mg at 1.99–2.07 Å
B) P1, 22.3 Å³ per formula unit, energy above the lowest 344 meV/atom; a = 9.124 Å, b = 9.543 Å, c = 10.249 Å, α = 91.9 °, β = 90.0 °, γ = 90.3 °
   Mg: 4 to 6 O at 1.87–2.53 Å
   O: 4 to 6 Mg at 1.87–2.53 Å
C) P1, 22.7 Å³ per formula unit, energy above the lowest 348 meV/atom; a = 8.839 Å, b = 9.998 Å, c = 10.423 Å, α = 99.2 °, β = 91.2 °, γ = 91.2 °
   Mg: 4 to 6 O at 1.85–2.58 Å
   O: 4 to 5 Mg at 1.85–2.58 Å
D) Fm-3m, 18.3 Å³ per formula unit, energy above the lowest 0 meV/atom; a = 4.185 Å
   Mg: 6 O at 2.09 Å
   O: 6 Mg at 2.09 Å

---

Polymorphs of MgO2 (±0.5 kcal/mol)

1) R-3m, 29.6 Å³ per formula unit, relative energy 6.5 kcal/mol
   Mg: 6 O at 2.07 Å
   O: 1 O at 1.47 Å, 3 Mg at 2.07 Å

2) P-1, 32.9 Å³ per formula unit, relative energy 17.3 kcal/mol
   Mg: 6 O at 1.92–2.21 Å
   Mg: 5 O at 1.92–2.15 Å
   O: 1 O at 1.31 Å, 2 Mg at 2.10–2.13 Å
   O: 4 Mg at 1.92–2.10 Å
   O: 1 O at 1.31 Å, 2 Mg at 2.12 Å
   O: 1 O at 1.50 Å, 3 Mg at 2.05–2.21 Å

3) Pa-3, 28.0 Å³ per formula unit, relative energy 0.0 kcal/mol
   Mg: 6 O at 2.07 Å
   O: 1 O at 1.49 Å, 3 Mg at 2.07 Å

---

Polymorphs of MgP2O10 (±8 kJ/mol)

a) P1, 161.5 Å³ per formula unit, energy above the lowest 244.5 kJ/mol; a = 8.673 Å, b = 9.228 Å, c = 9.316 Å, α = 75.7 °, β = 73.7 °, γ = 65.9 °
   Mg: 4 to 6 O at 1.92–2.50 Å
   P: 4 O at 1.46–1.72 Å
   O: 0 to 1 P at 1.46–1.72 Å, 0 to 2 Mg at 1.92–2.50 Å, 0 to 1 O at 1.20–1.48 Å
b) P1, 214.6 Å³ per formula unit, energy above the lowest 0.0 kJ/mol; a = 4.975 Å, b = 6.498 Å, c = 7.263 Å, α = 101.4 °, β = 109.9 °, γ = 93.1 °
   Mg: 4 O at 1.92–2.06 Å
   P: 4 O at 1.48–1.63 Å, 1 P at 2.35 Å
   O: 0 to 2 P at 1.48–1.63 Å, 0 to 1 Mg at 1.92–2.06 Å, 0 to 1 O at 1.20 Å
c) P1, 180.2 Å³ per formula unit, energy above the lowest 350.2 kJ/mol; a = 9.291 Å, b = 9.309 Å, c = 10.047 Å, α = 113.7 °, β = 112.0 °, γ = 91.8 °
   Mg: 5 O at 1.94–2.47 Å
   P: 4 O at 1.47–1.59 Å
   O: 0 to 1 O at 1.21 Å, 0 to 1 P at 1.47–1.59 Å, 0 to 1 Mg at 1.94–2.47 Å
d) P2_1/c, 160.0 Å³ per formula unit, energy above the lowest 214.2 kJ/mol; a = 5.512 Å, b = 9.173 Å, c = 7.972 Å, β = 127.5 °
   Mg: 6 O at 1.96–2.51 Å
   P: 4 O at 1.47–1.64 Å
   O: 0 to 2 O at 1.42–1.46 Å, 0 to 1 P at 1.47–1.64 Å, 0 to 1 Mg at 1.96–2.51 Å

---

Polymorphs of MgP3NO9 (±2 kcal/mol)

a) P2_1/c, 210.4 Å³ per formula unit, relative energy 0.0 kcal/mol
   Mg: 6 O at 2.00–2.18 Å
   P: 4 O at 1.46–1.65 Å
   O: 1 to 2 P at 1.46–1.65 Å, 0 to 1 Mg at 2.00–2.18 Å
b) P1, 218.7 Å³ per formula unit, relative energy 5.4 kcal/mol
   Mg: 6 O at 2.00–2.29 Å
   P: 4 O at 1.47–1.64 Å
   O: 1 to 2 P at 1.47–1.64 Å, 0 to 1 Mg at 2.00–2.29 Å
c) Ama2, 199.6 Å³ per formula unit, relative energy 0.9 kcal/mol
   Mg: 6 O at 1.98–2.25 Å
   P: 4 O at 1.47–1.64 Å
   O: 1 to 2 P at 1.47–1.64 Å, 0 to 1 Mg at 1.98–2.25 Å